Reaction energies between solids at 0 K (calculated, from a machine-learned potential)

Cs2Se + SrCl2 → 2 CsCl + SrSe
Formation energies (kJ/mol): Cs2Se -374; SrCl2 -837; CsCl -444; SrSe -459.
ΔE = 2×(-444) + 1×(-459) − 1×(-374) − 1×(-837) = -136 ± 17 kJ/mol

Li2S + ZnBr2 → 2 LiBr + ZnS
Formation energies (kJ/mol): Li2S -447.1; ZnBr2 -320.4; LiBr -344.7; ZnS -201.9.
ΔE = 2×(-344.7) + 1×(-201.9) − 1×(-447.1) − 1×(-320.4) ≈ -124 ± 13 kJ/mol